# LuTe polymorphs (calculated, ±1.3 kJ/mol)

A) Fm-3m, 53.0 Å³ per formula unit, relative energy 10.4 kJ/mol
   Lu: 6 Te at 2.98 Å, 12 Lu at 4.22 Å
   Te: 6 Lu at 2.98 Å

B) P-6m2, 53.7 Å³ per formula unit, relative energy 0.0 kJ/mol
   Lu: 6 Te at 3.02 Å, 8 Lu at 3.95 Å
   Te: 6 Lu at 3.02 Å


# Mixtures of solids and their lowest-energy products at 0 K

Lu2Te3 + Hg: no products of lower energy found

AgCl + W: no products of lower energy found

HfTe2 + Cd: no products of lower energy found


# Isostructural Lu2QTl, Q = Zn, Cd and Hg, Fm-3m (No. 225) (±0.05 eV per atom)

Lu2ZnTl: a 7.186 Å; volume per formula unit 92.8 Å³; formation energy -1.51 eV per formula unit. Lu2CdTl: a 7.309 Å; volume per formula unit 97.6 Å³; formation energy -1.53 eV per formula unit. Lu2HgTl: a 7.283 Å; volume per formula unit 96.6 Å³; formation energy -2.09 eV per formula unit.


# Relaxed crystal structures (±0.07 eV/atom)

### Lu3Tl
Space group P6_3/mmc (No. 194), 8 atoms in the conventional cell
Cell: a = 6.671 Å, c = 5.444 Å
Lu ×6 at 0.1685 0.3370 0.2500; neighbours 8 Lu at 3.30–3.37 Å, 4 Tl at 3.32 Å
Tl ×2 at 0.3333 0.6667 0.7500; neighbours 12 Lu at 3.32 Å
Volume 104.9 Å³ per formula unit, formation energy -0.247 eV/atom
Same arrangement of atoms: Ag3As, Tb3Sm, FeRh3, Au3Hg

---

### LiFeP4O12
Space group P2_1 (No. 4), 36 atoms in the conventional cell
Cell: a = 6.796 Å, b = 9.648 Å, c = 6.919 Å, β = 95.25 °
Li ×2 at 0.7036 0.7969 0.6701; neighbours 4 O at 1.86–2.18 Å
Fe ×2 at 0.2971 0.0067 0.7895; neighbours 5 O at 1.89–2.06 Å
P ×2 at 0.3639 0.6222 0.4451; neighbours 4 O at 1.46–1.62 Å
P ×2 at 0.0384 0.4529 0.5637; neighbours 4 O at 1.46–1.60 Å
P ×2 at 0.6129 0.2296 0.9309; neighbours 4 O at 1.49–1.58 Å
P ×2 at 0.0106 0.6102 0.9234; neighbours 4 O at 1.46–1.61 Å
O ×2 at 0.8503 0.0902 0.4961; neighbours 2 P at 1.58–1.60 Å
O ×2 at 0.8389 0.4544 0.4496; neighbours 1 P at 1.51 Å, 1 Fe at 1.89 Å
O ×2 at 0.5571 0.9983 0.6588; neighbours 1 P at 1.52 Å, 1 Fe at 2.06 Å, 1 Li at 2.18 Å
O ×2 at 0.1659 0.3312 0.5566; neighbours 1 P at 1.46 Å, 1 Li at 1.90 Å
O ×2 at 0.6887 0.2376 0.7218; neighbours 2 P at 1.58–1.62 Å
O ×2 at 0.4852 0.6837 0.6085; neighbours 1 P at 1.46 Å, 1 Li at 1.86 Å
O ×2 at 0.9945 0.4819 0.7808; neighbours 2 P at 1.58 Å
O ×2 at 0.9222 0.7372 0.8393; neighbours 1 P at 1.46 Å, 1 Li at 1.89 Å
O ×2 at 0.4087 0.1714 0.9167; neighbours 1 P at 1.49 Å, 1 Fe at 1.94 Å
O ×2 at 0.7530 0.1232 0.0461; neighbours 2 P at 1.57–1.61 Å
O ×2 at 0.0495 0.0559 0.8874; neighbours 1 P at 1.50 Å, 1 Fe at 1.93 Å
O ×2 at 0.6321 0.3698 0.0200; neighbours 1 P at 1.49 Å, 1 Fe at 1.90 Å
Volume 225.9 Å³ per formula unit, formation energy -2.353 eV/atom

---

### Cu3SbSe4
Space group I-42m (No. 121), 16 atoms in the conventional cell
Cell: a = 5.633 Å, c = 11.216 Å
Cu ×4 at 0.0000 0.5000 0.7500; neighbours 4 Se at 2.40 Å
Cu ×2 at 0.0000 0.0000 0.0000; neighbours 4 Se at 2.42 Å
Sb ×2 at 0.5000 0.5000 0.0000; neighbours 4 Se at 2.54 Å
Se ×8 at 0.2411 0.7589 0.8686; neighbours 3 Cu at 2.40–2.42 Å, 1 Sb at 2.54 Å
Volume 177.9 Å³ per formula unit, formation energy -0.273 eV/atom
Same arrangement of atoms: Cu3FeS4, Cu3SbS4, Be3ZnO4, NiSi3P4

---

### URhSi
Space group Pnma (No. 62), 12 atoms in the conventional cell
Cell: a = 7.154 Å, b = 4.012 Å, c = 7.161 Å
U ×4 at 0.4997 0.7500 0.6588; neighbours 6 Si at 2.90–3.60 Å, 6 Rh at 2.97–3.35 Å, 6 U at 3.03–4.01 Å
Si ×4 at 0.2957 0.7500 0.1187; neighbours 4 Rh at 2.46–2.52 Å, 6 U at 2.90–3.60 Å
Rh ×4 at 0.8634 0.2500 0.5678; neighbours 4 Si at 2.46–2.52 Å, 2 Rh at 2.96 Å, 6 U at 2.97–3.35 Å
Volume 51.4 Å³ per formula unit, formation energy -0.792 eV/atom

---

### KBiHfNbO6
Space group F-43m (No. 216), 40 atoms in the conventional cell
Cell: a = 8.112 Å
K ×4 at 0.7500 0.7500 0.7500; neighbours 12 O at 2.87 Å
Hf ×4 at 0.0000 0.5000 0.5000; neighbours 6 O at 2.07 Å
Nb ×4 at 0.0000 0.5000 0.0000; neighbours 6 O at 1.98 Å
Bi ×4 at 0.2500 0.2500 0.2500; neighbours 12 O at 2.87 Å
O ×24 at 0.7557 0.5000 0.0000; neighbours 1 Nb at 1.98 Å, 1 Hf at 2.07 Å, 2 Bi at 2.87 Å, 2 K at 2.87 Å
Volume 133.5 Å³ per formula unit, formation energy -2.560 eV/atom
Same arrangement of atoms: BaCaCeSnO6, NaBaCeSbO6, SrEuSnSbO6, KNiLaCeO6

---

### NaMgMnO2
Space group Cm (No. 8), 10 atoms in the conventional cell
Cell: a = 9.786 Å, b = 4.405 Å, c = 3.209 Å, β = 90.19 °
Na ×2 at 0.2782 0.5000 0.7975; neighbours 4 O at 2.20–2.34 Å
Mg ×2 at 0.4035 0.0000 0.3002; neighbours 4 O at 1.98–2.25 Å
Mn ×2 at 0.5818 0.5000 0.8027; neighbours 3 O at 1.99–2.05 Å
O ×2 at 0.2847 0.0000 0.7991; neighbours 2 Mg at 1.98 Å, 1 Mn at 1.99 Å, 2 Na at 2.20 Å
O ×2 at 0.4517 0.5000 0.3004; neighbours 2 Mn at 2.05 Å, 2 Mg at 2.25 Å, 2 Na at 2.33 Å
Volume 69.2 Å³ per formula unit, formation energy -1.812 eV/atom


# Isostructural GLuTl2, G = La, Pm, Sm, Dy and Tm, Fm-3m (No. 225) (±1.2 kcal/mol per atom)

compound: LaLuTl2, PmLuTl2, SmLuTl2, DyLuTl2, TmLuTl2
a (Å): 7.613, 7.502, 7.499, 7.433, 7.406
volume per formula unit (Å³): 110.3, 105.6, 105.4, 102.6, 101.6
G–Tl distance (Å): 3.30, 3.25, 3.25, 3.22, 3.21
energy of formation (kcal/mol): -47, -46, -46, -44, -42


# Relaxed crystal structures (±0.03 eV per atom)

### LuTlTe2
Space group R-3m (No. 166), 12 atoms in the conventional cell
Cell: a = 4.320 Å, c = 24.140 Å
Lu ×3 at 0.3333 0.6667 0.1667; neighbours 6 Te at 3.02 Å, 6 Lu at 4.32 Å
Tl ×3 at 0.0000 0.0000 0.0000; neighbours 6 Te at 3.41 Å
Te ×6 at 0.6667 0.3333 0.0961; neighbours 3 Lu at 3.02 Å, 3 Tl at 3.41 Å
Volume 130.0 Å³ per formula unit, formation energy -4.55 eV per formula unit

### KCaP3O9
Space group P-6c2 (No. 188), 28 atoms in the conventional cell
Cell: a = 6.766 Å, c = 10.386 Å
K ×2 at 0.0000 0.0000 0.0000; neighbours 6 O at 2.76 Å
Ca ×2 at 0.6667 0.3333 0.0000; neighbours 6 O at 2.32 Å
P ×6 at 0.0645 0.4336 0.7500; neighbours 4 O at 1.48–1.59 Å
O ×12 at 0.3822 0.0540 0.8725; neighbours 1 P at 1.48 Å, 1 Ca at 2.32 Å, 1 K at 2.76 Å
O ×6 at 0.1374 0.4406 0.2500; neighbours 2 P at 1.59 Å
Volume 205.9 Å³ per formula unit, formation energy -38.63 eV per formula unit